Crystal structures (computed, ±0.03 eV per atom)

Na3YC3O12
Space group Pna2_1 (No. 33), 76 atoms in the conventional cell
Cell: a = 17.532 Å, b = 9.263 Å, c = 6.051 Å
Na ×4 at 0.4472 0.9104 0.0239
Na ×4 at 0.1473 0.6424 0.0289
Na ×4 at 0.4631 0.3312 0.0478
Y ×4 at 0.3352 0.6156 0.5758
C ×4 at 0.0654 0.8900 0.0162
C ×4 at 0.4116 0.8621 0.4769
C ×4 at 0.1846 0.6354 0.4903
O ×4 at 0.3657 0.3974 0.4314
O ×4 at 0.2365 0.6548 0.3378
O ×4 at 0.4207 0.7416 0.3682
O ×4 at 0.0191 0.7972 0.9509
O ×4 at 0.4492 0.4863 0.6688
O ×4 at 0.3409 0.5628 0.0719
O ×4 at 0.3687 0.8542 0.6519
O ×4 at 0.3287 0.4540 0.9493
O ×4 at 0.4423 0.9769 0.4132
O ×4 at 0.2108 0.6051 0.6867
O ×4 at 0.1149 0.6447 0.4459
O ×4 at 0.3401 0.6832 0.9723
Volume 245.7 Å³ per formula unit, formation energy -32.66 eV per formula unit

KLiO
Space group Cmce (No. 64), 24 atoms in the conventional cell
Cell: a = 8.493 Å, b = 6.348 Å, c = 6.380 Å
K ×8 at 0.8214 0.5000 0.0000
Li ×8 at 0.5000 0.1253 0.3738
O ×8 at 0.5000 0.3305 0.1670
Volume 43.0 Å³ per formula unit, formation energy -4.90 eV per formula unit

Na10La2Ta6Si11SO48
Space group P1 (No. 1), 234 atoms in the conventional cell
Cell: a = 8.958 Å, b = 15.576 Å, c = 22.293 Å, α = 89.92 °, β = 89.74 °, γ = 89.73 °
Na: neighbours 4 to 8 O at 2.27–3.04 Å
La: neighbours 6 to 7 O at 2.23–3.03 Å
Ta: neighbours 6 O at 1.85–2.34 Å
Si: neighbours 4 O at 1.57–1.70 Å
S: neighbours 4 O at 1.44–1.49 Å
O: neighbours 0 to 1 S at 1.44–1.49 Å, 0 to 1 Ta at 1.85–2.34 Å, 0 to 1 La at 2.23–3.03 Å, 0 to 1 Si at 1.57–1.70 Å, 0 to 3 Na at 2.27–3.04 Å
Volume 1036.8 Å³ per formula unit, formation energy -227.55 eV per formula unit